Crystal structures (calculated, machine-learned potential, ±5 kJ/mol per atom)

LuZrSb
Space group I4/mmm (No. 139), 12 atoms in the conventional cell
Cell: a = 4.205 Å, c = 16.103 Å
Lu ×4 at 0.5000 0.5000 0.1755; neighbours 5 Sb at 3.03 Å, 4 Zr at 3.52 Å, 8 Lu at 3.82–4.21 Å
Zr ×4 at 0.0000 0.5000 0.5000; neighbours 8 Zr at 2.97–4.21 Å, 4 Sb at 3.04 Å, 4 Lu at 3.52 Å
Sb ×4 at 0.0000 0.0000 0.1362; neighbours 5 Lu at 3.03 Å, 4 Zr at 3.04 Å
Volume 71.2 Å³ per formula unit, formation energy -256 kJ/mol
Same arrangement of atoms: HoZrSb, YZrSb, TbScGe, TmZrSb

---

Lu2Se3
Space group I-42d (No. 122), 80 atoms in the conventional cell
Cell: a = 8.483 Å, c = 25.479 Å
Lu ×16 at 0.6346 0.7376 0.7884; neighbours 8 Se at 2.76–3.26 Å
Lu ×8 at 0.0000 0.0000 0.8353; neighbours 8 Se at 2.79–3.11 Å
Lu ×8 at 0.7500 0.3871 0.8750; neighbours 8 Se at 2.80–3.22 Å
Se ×16 at 0.9327 0.6845 0.8565; neighbours 5 Lu at 2.78–3.10 Å
Se ×16 at 0.6826 0.0602 0.8149; neighbours 6 Lu at 2.79–3.26 Å
Se ×16 at 0.4210 0.1806 0.0178; neighbours 5 Lu at 2.76–3.11 Å
Volume 114.6 Å³ per formula unit, formation energy -981 kJ/mol
Same arrangement of atoms: Pr2S3, Tb2S3, Sm2Se3, Dy2S3

---

LuSe2
Space group P4/nmm (No. 129), 6 atoms in the conventional cell, origin choice 2
Cell: a = 3.985 Å, c = 8.068 Å
Lu ×2 at 0.7500 0.7500 0.7269; neighbours 9 Se at 2.88–2.97 Å
Se ×2 at 0.7500 0.7500 0.3701; neighbours 5 Lu at 2.88–2.92 Å
Se ×2 at 0.7500 0.2500 0.0000; neighbours 4 Se at 2.82 Å, 4 Lu at 2.97 Å
Volume 64.1 Å³ per formula unit, formation energy -494 kJ/mol
Same arrangement of atoms: SmSe2, EuSe2, ScSe2, HoSe2

---

Lu2Se3
Space group Fddd (No. 70), 80 atoms in the conventional cell, origin choice 2
Cell: a = 7.969 Å, b = 11.192 Å, c = 23.789 Å
Lu ×16 at 0.1250 0.6250 0.7087; neighbours 6 Se at 2.78–2.80 Å
Lu ×16 at 0.1250 0.6250 0.3728; neighbours 6 Se at 2.78–2.80 Å
Se ×16 at 0.3792 0.1250 0.6250; neighbours 4 Lu at 2.79 Å
Se ×32 at 0.8694 0.6234 0.2933; neighbours 4 Lu at 2.78–2.80 Å
Volume 132.6 Å³ per formula unit, formation energy -1023 kJ/mol

---

LuSe
Space group Fm-3m (No. 225), 8 atoms in the conventional cell
Cell: a = 5.570 Å
Lu ×4 at 0.5000 0.0000 0.5000; neighbours 6 Se at 2.79 Å
Se ×4 at 0.0000 0.0000 0.5000; neighbours 6 Lu at 2.79 Å
Volume 43.2 Å³ per formula unit, formation energy -350 kJ/mol
Same arrangement of atoms: ErS, MgS, InAs, NaBr

---

SrLu2Se4
Space group Pnma (No. 62), 28 atoms in the conventional cell
Cell: a = 12.378 Å, b = 4.044 Å, c = 14.639 Å
Sr ×4 at 0.7604 0.2500 0.3334; neighbours 8 Se at 3.16–3.39 Å
Lu ×4 at 0.4395 0.2500 0.3893; neighbours 6 Se at 2.76–2.82 Å
Lu ×4 at 0.4167 0.2500 0.9026; neighbours 6 Se at 2.75–2.82 Å
Se ×4 at 0.2045 0.2500 0.8321; neighbours 3 Lu at 2.82 Å, 2 Sr at 3.18 Å
Se ×4 at 0.1280 0.2500 0.5302; neighbours 3 Lu at 2.79 Å, 2 Sr at 3.16 Å
Se ×4 at 0.0281 0.2500 0.2844; neighbours 3 Lu at 2.75–2.77 Å, 2 Sr at 3.35–3.39 Å
Se ×4 at 0.4087 0.2500 0.5764; neighbours 3 Lu at 2.76–2.81 Å, 2 Sr at 3.20 Å
Volume 183.2 Å³ per formula unit, formation energy -1508 kJ/mol


### TlLuSe2
Space group R-3m (No. 166), 12 atoms in the conventional cell
Cell: a = 4.054 Å, c = 22.994 Å
Lu ×3 at 0.3333 0.6667 0.6667
Tl ×3 at 0.6667 0.3333 0.8333
Se ×6 at 0.0000 0.0000 0.7342
Volume 109.1 Å³ per formula unit, formation energy −585 kJ/mol

---

### YbLu2Se4
Space group P2/m (No. 10), 7 atoms in the conventional cell
Cell: a = 6.857 Å, b = 4.029 Å, c = 7.109 Å, β = 107.93 °
Yb ×1 at 0.0000 0.0000 0.0000
Lu ×1 at 0.5000 0.0000 0.5000
Lu ×1 at 0.0000 0.5000 0.5000
Se ×2 at 0.2602 0.5000 0.2607
Se ×2 at 0.7576 0.0000 0.2695
Volume 186.9 Å³ per formula unit, formation energy −1448 kJ/mol

---

### Lu3Si
Space group Pm-3m (No. 221), 4 atoms in the conventional cell
Cell: a = 4.505 Å
Lu ×3 at 0.5000 0.0000 0.0000
Si ×1 at 0.5000 0.5000 0.5000
Volume 91.4 Å³ per formula unit, formation energy −86 kJ/mol